## Relaxed crystal structures (calculated, ±0.7 kcal/mol per atom)

### Mg14CuCrO16
Space group P4/mmm (No. 123), 32 atoms in the conventional cell
Cell: a = 8.426 Å, c = 4.170 Å
Mg ×2 at 0.0000 0.5000 0.0000
Mg ×4 at 0.0000 0.2453 0.5000
Mg ×4 at 0.5000 0.2455 0.5000
Mg ×4 at 0.2439 0.2439 0.0000
Cr ×1 at 0.5000 0.5000 0.0000
Cu ×1 at 0.0000 0.0000 0.0000
O ×4 at 0.2671 0.0000 0.0000
O ×4 at 0.2620 0.5000 0.0000
O ×4 at 0.2512 0.2512 0.5000
O ×1 at 0.0000 0.0000 0.5000
O ×2 at 0.0000 0.5000 0.5000
O ×1 at 0.5000 0.5000 0.5000
Volume 296.0 Å³ per formula unit, formation energy -2139 kcal/mol
Same arrangement of atoms: Mg14CdNbO16, NaMg14WO16, Mg14NiFeO16, Mg14CdFeO16

### MgCu2Cr2O8
Space group P2_1/c (No. 14), 52 atoms in the conventional cell
Cell: a = 6.459 Å, b = 8.102 Å, c = 11.605 Å, β = 90.54 °
Mg ×4 at 0.6136 0.1587 0.0508
Cr ×4 at 0.6084 0.4643 0.8496
Cr ×4 at 0.1136 0.0791 0.1317
Cu ×4 at 0.2603 0.1851 0.8707
Cu ×4 at 0.8788 0.0516 0.6165
O ×4 at 0.5427 0.2263 0.3943
O ×4 at 0.1706 0.0132 0.5850
O ×4 at 0.6867 0.5735 0.4694
O ×4 at 0.5756 0.1047 0.6160
O ×4 at 0.0228 0.8914 0.1401
O ×4 at 0.8116 0.8691 0.7345
O ×4 at 0.3648 0.5339 0.2927
O ×4 at 0.9218 0.2950 0.5854
Volume 151.8 Å³ per formula unit, formation energy -499 kcal/mol

### Mg6CuCrO8
Space group P4/mmm (No. 123), 16 atoms in the conventional cell
Cell: a = 4.166 Å, c = 8.578 Å
Mg ×1 at 0.0000 0.0000 0.0000
Mg ×1 at 0.0000 0.0000 0.5000
Mg ×4 at 0.5000 0.0000 0.2418
Cr ×1 at 0.5000 0.5000 0.5000
Cu ×1 at 0.5000 0.5000 0.0000
O ×2 at 0.5000 0.5000 0.2724
O ×2 at 0.0000 0.0000 0.2510
O ×2 at 0.5000 0.0000 0.0000
O ×2 at 0.5000 0.0000 0.5000
Volume 148.9 Å³ per formula unit, formation energy -989 kcal/mol
Same arrangement of atoms: Mg6MnFeO8, Mg6CdMnO8, KMg6YO8, KMg6CeO8

### MgCuCr2O7
Space group P2/c (No. 13), 66 atoms in the conventional cell
Cell: a = 9.319 Å, b = 8.334 Å, c = 10.214 Å, β = 96.08 °
Mg ×4 at 0.8455 0.4308 0.9221
Mg ×2 at 0.5000 0.9199 0.7500
Cr ×4 at 0.8314 0.2210 0.2062
Cr ×4 at 0.8302 0.7394 0.1249
Cr ×4 at 0.4845 0.2719 0.5424
Cu ×4 at 0.1939 0.9389 0.0952
Cu ×2 at 0.5000 0.4491 0.2500
O ×4 at 0.8122 0.7657 0.5391
O ×4 at 0.1479 0.7631 0.2094
O ×2 at 0.0000 0.8705 0.7500
O ×4 at 0.5360 0.9048 0.3922
O ×4 at 0.0715 0.4109 0.9324
O ×4 at 0.7236 0.9195 0.7697
O ×4 at 0.6582 0.3440 0.5946
O ×4 at 0.5238 0.7251 0.6250
O ×4 at 0.3900 0.4161 0.6172
O ×4 at 0.1481 0.9049 0.4594
O ×4 at 0.1780 0.3897 0.2157
Volume 131.5 Å³ per formula unit, formation energy -458 kcal/mol

### MgCu2Cr2W4O16
Space group P1 (No. 1), 25 atoms in the conventional cell
Cell: a = 4.853 Å, b = 7.508 Å, c = 8.133 Å, α = 102.45 °, β = 92.71 °, γ = 90.66 °
Mg ×1 at 0.7556 0.0406 0.9578
Cr ×1 at 0.7270 0.8245 0.1969
Cr ×1 at 0.2642 0.1770 0.8109
Cu ×1 at 0.7669 0.3411 0.6339
Cu ×1 at 0.2358 0.6569 0.3635
W ×1 at 0.7558 0.3626 0.1859
W ×1 at 0.2501 0.6633 0.8371
W ×1 at 0.7407 0.8151 0.6434
W ×1 at 0.2552 0.1586 0.3310
O ×1 at 0.4284 0.6957 0.0353
O ×1 at 0.5903 0.2935 0.9736
O ×1 at 0.0762 0.9459 0.3100
O ×1 at 0.8958 0.0477 0.7155
O ×1 at 0.9425 0.8020 0.9027
O ×1 at 0.0485 0.1960 0.1006
O ×1 at 0.5611 0.0731 0.1906
O ×1 at 0.4391 0.9202 0.8028
O ×1 at 0.9031 0.5831 0.1951
O ×1 at 0.1144 0.4326 0.8021
O ×1 at 0.5808 0.8112 0.4437
O ×1 at 0.4150 0.1922 0.5360
O ×1 at 0.5555 0.6003 0.6918
O ×1 at 0.4449 0.4088 0.3049
O ×1 at 0.9490 0.3149 0.3942
O ×1 at 0.0541 0.6878 0.5961
Volume 289.0 Å³ per formula unit, formation energy -1158 kcal/mol

### MgCu2Cr4S8
Space group I-4m2 (No. 119), 30 atoms in the conventional cell
Cell: a = 6.726 Å, c = 12.437 Å
Mg ×2 at 0.5000 0.5000 0.0000
Cr ×8 at 0.0000 0.2571 0.6849
Cu ×2 at 0.0000 0.0000 0.0000
Cu ×2 at 0.5000 0.0000 0.7500
S ×8 at 0.0000 0.7359 0.8676
S ×8 at 0.7737 0.0000 0.6469
Volume 281.3 Å³ per formula unit, formation energy -217 kcal/mol
Same arrangement of atoms: MgCo4Ni2S8

## Relaxed crystal structure (±3 kJ/mol per atom)

### MgCu2Cr4S8
Space group R-3m (No. 166), 45 atoms in the conventional cell
Cell: a = 6.951 Å, c = 17.815 Å
Mg ×3 at 0.0000 0.0000 0.0000; neighbours 6 S at 2.57 Å
Cr ×3 at 0.3333 0.6667 0.1667; neighbours 6 S at 2.43 Å
Cr ×9 at 0.1667 0.3333 0.3333; neighbours 6 S at 2.36–2.43 Å
Cu ×6 at 0.6667 0.3333 0.1923; neighbours 4 S at 2.19–2.37 Å
S ×6 at 0.6667 0.3333 0.0695; neighbours 1 Cu at 2.19 Å, 3 Cr at 2.36 Å
S ×18 at 0.1763 0.3526 0.0813; neighbours 1 Cu at 2.37 Å, 3 Cr at 2.43 Å, 1 Mg at 2.57 Å
Volume 248.5 Å³ per formula unit, formation energy -1328 kJ/mol